Crystal structures (computed, machine-learned potential, ±5 kJ/mol per atom)

### NiIn3
Space group I4/mmm (No. 139), 8 atoms in the conventional cell
Cell: a = 4.266 Å, c = 8.649 Å
In ×4 at 0.0000 0.5000 0.2500; neighbours 8 In at 3.02–3.04 Å, 4 Ni at 3.04 Å
In ×2 at 0.5000 0.5000 0.0000; neighbours 4 Ni at 3.02 Å, 8 In at 3.04 Å
Ni ×2 at 0.5000 0.5000 0.5000; neighbours 12 In at 3.02–3.04 Å
Volume 78.7 Å³ per formula unit, formation energy 52 kJ/mol
Same arrangement of atoms: CdSn3, Rb3Nd, Na3Mo, Na3Mg

### Ni3In
Space group Pm-3m (No. 221), 4 atoms in the conventional cell
Cell: a = 3.701 Å
In ×1 at 0.5000 0.5000 0.5000; neighbours 12 Ni at 2.62 Å
Ni ×3 at 0.0000 0.5000 0.0000; neighbours 4 In at 2.62 Å, 8 Ni at 2.62 Å
Volume 50.7 Å³ per formula unit, formation energy -45 kJ/mol
Same arrangement of atoms: Pm3Dy, Na3Ce, Ba3Ca, InSn3

### Ni3In
Space group P6_3/mmc (No. 194), 8 atoms in the conventional cell
Cell: a = 5.274 Å, c = 4.206 Å
In ×2 at 0.6667 0.3333 0.7500; neighbours 12 Ni at 2.64 Å
Ni ×6 at 0.1580 0.3160 0.7500; neighbours 8 Ni at 2.50–2.77 Å, 4 In at 2.64 Å
Volume 50.6 Å³ per formula unit, formation energy -52 kJ/mol
Same arrangement of atoms: Co3Si, LiHg3, Sc3In, ScHg3

### NiIn3
Space group Pm-3m (No. 221), 4 atoms in the conventional cell
Cell: a = 4.286 Å
In ×3 at 0.0000 0.5000 0.5000; neighbours 8 In at 3.03 Å, 4 Ni at 3.03 Å
Ni ×1 at 0.0000 0.0000 0.0000; neighbours 12 In at 3.03 Å
Volume 78.8 Å³ per formula unit, formation energy 57 kJ/mol
Same arrangement of atoms: Mg3Mn, Sn3Sb, BaYb3, Pd3Pb

### Ni13In9
Space group C2/m (No. 12), 44 atoms in the conventional cell
Cell: a = 10.390 Å, b = 8.318 Å, c = 8.969 Å, β = 125.24 °
In ×8 at 0.0395 0.2097 0.3080; neighbours 9 Ni at 2.59–2.97 Å, 4 In at 3.13–3.49 Å
In ×4 at 0.1743 0.0000 0.1173; neighbours 8 Ni at 2.60–3.18 Å, 5 In at 2.96–3.37 Å
In ×4 at 0.2886 0.0000 0.8337; neighbours 10 Ni at 2.51–2.76 Å, 3 In at 3.36 Å
In ×2 at 0.5000 0.0000 0.5000; neighbours 8 Ni at 2.59–2.65 Å, 6 In at 3.13 Å
Ni ×8 at 0.3051 0.2413 0.3419; neighbours 6 In at 2.51–2.65 Å, 5 Ni at 2.73–2.88 Å
Ni ×4 at 0.2500 0.2500 0.0000; neighbours 6 Ni at 2.60–2.78 Å, 6 In at 2.65–2.72 Å
Ni ×4 at 0.0473 0.5000 0.8232; neighbours 6 In at 2.51–2.74 Å, 5 Ni at 2.63–2.73 Å
Ni ×4 at 0.0000 0.2656 0.0000; neighbours 6 In at 2.59–2.66 Å, 6 Ni at 2.60–2.88 Å
Ni ×4 at 0.7607 0.5000 0.5196; neighbours 7 In at 2.59–3.18 Å, 6 Ni at 2.61–2.76 Å
Ni ×2 at 0.5000 0.5000 0.5000; neighbours 6 Ni at 2.61–2.73 Å, 6 In at 2.64–2.76 Å
Volume 316.5 Å³ per formula unit, formation energy -440 kJ/mol

### Ni2In3
Space group P-3m1 (No. 164), 5 atoms in the conventional cell
Cell: a = 4.354 Å, c = 5.257 Å
In ×2 at 0.6667 0.3333 0.3551; neighbours 5 Ni at 2.61–2.76 Å, 6 In at 2.94–3.13 Å
In ×1 at 0.0000 0.0000 0.0000; neighbours 6 Ni at 2.62 Å, 6 In at 3.13 Å
Ni ×2 at 0.6667 0.3333 0.8595; neighbours 8 In at 2.61–2.76 Å, 3 Ni at 2.92 Å
Volume 86.3 Å³ per formula unit, formation energy -126 kJ/mol
Same arrangement of atoms: Pd2In3, Ru2Al3, Ni2Ga3, Ni2Al3


Ni4In
Space group I4/mmm (No. 139), 10 atoms in the conventional cell
Cell: a = 2.987 Å, c = 13.814 Å
In ×2 at 0.0000 0.0000 0.0000; neighbours 10 Ni at 2.64–2.85 Å, 4 In at 2.99 Å
Ni ×4 at 0.0000 0.0000 0.3854; neighbours 9 Ni at 2.46–2.99 Å, 4 In at 2.64 Å
Ni ×4 at 0.5000 0.5000 0.2936; neighbours 13 Ni at 2.43–2.99 Å, 1 In at 2.85 Å
Volume 61.6 Å³ per formula unit, formation energy -9 kJ/mol
Same arrangement of atoms: Cu4In

Ni2In
Space group P6_3/mmc (No. 194), 6 atoms in the conventional cell
Cell: a = 4.266 Å, c = 5.167 Å
In ×2 at 0.6667 0.3333 0.2500; neighbours 11 Ni at 2.46–2.78 Å
Ni ×2 at 0.0000 0.0000 0.5000; neighbours 8 Ni at 2.58–2.78 Å, 6 In at 2.78 Å
Ni ×2 at 0.6667 0.3333 0.7500; neighbours 5 In at 2.46–2.58 Å, 6 Ni at 2.78 Å
Volume 40.7 Å³ per formula unit, formation energy -33 kJ/mol
Same arrangement of atoms: Ni2Si, Fe2Sn

Sr3NiInO6
Space group P2_1/c (No. 14), 44 atoms in the conventional cell
Cell: a = 9.307 Å, b = 9.598 Å, c = 6.575 Å, β = 93.54 °
Sr ×4 at 0.5579 0.6859 0.1161; neighbours 8 O at 2.47–2.67 Å
Sr ×4 at 0.0732 0.1860 0.1232; neighbours 8 O at 2.54–2.68 Å
Sr ×4 at 0.7554 0.1289 0.7595; neighbours 8 O at 2.44–2.68 Å
In ×4 at 0.2520 0.9976 0.7446; neighbours 6 O at 2.14–2.24 Å
Ni ×2 at 0.0000 0.5000 0.0000; neighbours 6 O at 1.91–2.13 Å
Ni ×2 at 0.5000 0.0000 0.0000; neighbours 6 O at 1.92–2.13 Å
O ×4 at 0.3198 0.0963 0.0365; neighbours 1 Ni at 1.94 Å, 1 In at 2.20 Å, 4 Sr at 2.55–2.66 Å
O ×4 at 0.7995 0.6002 0.0401; neighbours 1 Ni at 2.13 Å, 1 In at 2.14 Å, 4 Sr at 2.47–2.68 Å
O ×4 at 0.4816 0.0623 0.7229; neighbours 1 Ni at 1.92 Å, 1 In at 2.24 Å, 4 Sr at 2.53–2.67 Å
O ×4 at 0.9722 0.5621 0.7165; neighbours 1 Ni at 1.96 Å, 1 In at 2.21 Å, 4 Sr at 2.54–2.68 Å
O ×4 at 0.3664 0.8300 0.8984; neighbours 1 Ni at 2.13 Å, 1 In at 2.15 Å, 4 Sr at 2.44–2.66 Å
O ×4 at 0.8892 0.3398 0.9193; neighbours 1 Ni at 1.91 Å, 1 In at 2.24 Å, 4 Sr at 2.57–2.68 Å
Volume 146.6 Å³ per formula unit, formation energy -2587 kJ/mol